## Crystal structures (calculated, ±1.5 kcal/mol per atom)

### MgGaMoS4
Space group Imm2 (No. 44), 28 atoms in the conventional cell
Cell: a = 6.854 Å, b = 7.291 Å, c = 10.666 Å
Mg ×2 at 0.5000 0.5000 0.3589
Mg ×2 at 0.0000 0.5000 0.1134
Ga ×4 at 0.5000 0.2406 0.0116
Mo ×4 at 0.2035 0.0000 0.2486
S ×4 at 0.5000 0.7802 0.2361
S ×4 at 0.7741 0.0000 0.4764
S ×4 at 0.0000 0.7382 0.2720
S ×4 at 0.2519 0.0000 0.0193
Volume 133.3 Å³ per formula unit, formation energy -155 kcal/mol

### U2Rh3Ge3
Space group P4/mmm (No. 123), 8 atoms in the conventional cell
Cell: a = 2.728 Å, c = 20.082 Å
U ×2 at 0.5000 0.5000 0.7589
Ge ×2 at 0.5000 0.5000 0.3824
Ge ×1 at 0.5000 0.5000 0.0000
Rh ×2 at 0.5000 0.5000 0.1231
Rh ×1 at 0.5000 0.5000 0.5000
Volume 149.5 Å³ per formula unit, formation energy 82 kcal/mol


## Crystal structures (±0.05 eV per atom)

DySb
Space group Fm-3m (No. 225), 8 atoms in the conventional cell
Cell: a = 6.140 Å
Dy ×4 at 0.5000 0.0000 0.5000; neighbours 6 Sb at 3.07 Å, 12 Dy at 4.34 Å
Sb ×4 at 0.0000 0.5000 0.0000; neighbours 6 Dy at 3.07 Å
Volume 57.9 Å³ per formula unit, formation energy -2.73 eV per formula unit
Same arrangement of atoms: ZrP, SmP, SrTe, PaAs

Y2Cr2O7
Space group I4_1/a (No. 88), 44 atoms in the conventional cell, origin choice 2
Cell: a = 7.009 Å, c = 9.900 Å
Y ×8 at 0.7500 0.7500 0.2500; neighbours 8 O at 2.15–2.47 Å
Cr ×8 at 0.2500 0.2500 0.2500; neighbours 6 O at 1.88–1.94 Å
O ×4 at 0.5000 0.7500 0.1250; neighbours 4 Y at 2.15 Å
O ×16 at 0.2976 0.9530 0.6302; neighbours 2 Cr at 1.88–1.94 Å, 2 Y at 2.42–2.47 Å
O ×8 at 0.0000 0.2500 0.3284; neighbours 2 Cr at 1.92 Å, 2 Y at 2.44 Å
Volume 121.6 Å³ per formula unit, formation energy -32.46 eV per formula unit

Fe5O3F7
Space group P1 (No. 1), 30 atoms in the conventional cell
Cell: a = 4.670 Å, b = 4.670 Å, c = 15.439 Å, α = 90.34 °, β = 90.24 °, γ = 91.12 °
Fe ×1 at 0.0251 0.0428 0.9933; neighbours 2 O at 1.85–1.92 Å, 4 F at 1.98–2.08 Å
Fe ×1 at 0.9626 0.9651 0.1991; neighbours 1 O at 1.90 Å, 5 F at 2.05–2.10 Å
Fe ×1 at 0.0315 0.0352 0.4016; neighbours 1 O at 1.92 Å, 5 F at 2.06–2.10 Å
Fe ×1 at 0.9551 0.9787 0.6062; neighbours 2 O at 1.83–1.89 Å, 4 F at 2.02–2.08 Å
Fe ×1 at 0.9766 0.0260 0.7995; neighbours 2 O at 1.85–1.88 Å, 4 F at 1.99–2.13 Å
Fe ×1 at 0.4953 0.5038 0.1020; neighbours 2 O at 1.94–2.00 Å, 4 F at 2.07–2.21 Å
Fe ×1 at 0.4942 0.5048 0.4991; neighbours 2 O at 1.88–1.89 Å, 4 F at 2.01–2.06 Å
Fe ×1 at 0.4955 0.4991 0.2991; neighbours 2 O at 1.87–1.94 Å, 4 F at 1.98–2.11 Å
Fe ×1 at 0.5256 0.4866 0.6947; neighbours 2 O at 1.96–1.99 Å, 4 F at 2.12 Å
Fe ×1 at 0.5216 0.4702 0.9065; neighbours 2 O at 1.85–1.89 Å, 4 F at 1.99–2.15 Å
O ×1 at 0.8093 0.1827 0.7021; neighbours 3 Fe at 1.85–1.96 Å
O ×1 at 0.8178 0.2007 0.8978; neighbours 3 Fe at 1.88–1.92 Å
O ×1 at 0.6710 0.6764 0.2043; neighbours 3 Fe at 1.87–1.94 Å
O ×1 at 0.6870 0.6904 0.5926; neighbours 3 Fe at 1.83–1.99 Å
O ×1 at 0.3177 0.3146 0.9979; neighbours 3 Fe at 1.85–2.00 Å
O ×1 at 0.3237 0.3300 0.4014; neighbours 3 Fe at 1.88–1.94 Å
F ×1 at 0.8092 0.1938 0.0929; neighbours 3 Fe at 1.98–2.09 Å
F ×1 at 0.7911 0.2004 0.3019; neighbours 3 Fe at 1.98–2.10 Å
F ×1 at 0.7966 0.2004 0.5053; neighbours 3 Fe at 2.02–2.10 Å
F ×1 at 0.7211 0.7169 0.9939; neighbours 3 Fe at 1.99–2.21 Å
F ×1 at 0.7103 0.7166 0.4014; neighbours 3 Fe at 2.06–2.11 Å
F ×1 at 0.7045 0.6925 0.8057; neighbours 3 Fe at 1.99–2.12 Å
F ×1 at 0.2749 0.2789 0.2063; neighbours 3 Fe at 2.03–2.18 Å
F ×1 at 0.2845 0.2831 0.5935; neighbours 3 Fe at 2.04–2.13 Å
F ×1 at 0.3134 0.2998 0.8030; neighbours 3 Fe at 2.01–2.13 Å
F ×1 at 0.1855 0.8137 0.0909; neighbours 3 Fe at 2.00–2.10 Å
F ×1 at 0.1923 0.8041 0.5070; neighbours 3 Fe at 2.01–2.10 Å
F ×1 at 0.1960 0.7947 0.3019; neighbours 3 Fe at 1.98–2.09 Å
F ×1 at 0.2143 0.8054 0.8952; neighbours 3 Fe at 2.08–2.15 Å
F ×1 at 0.1968 0.7925 0.7038; neighbours 3 Fe at 2.08–2.12 Å
Volume 168.3 Å³ per formula unit, formation energy -33.14 eV per formula unit

Co3H16P2O16
Space group C2/m (No. 12), 74 atoms in the conventional cell
Cell: a = 9.993 Å, b = 13.123 Å, c = 4.651 Å, β = 104.95 °
Co ×2 at 0.5000 0.5000 0.0000; neighbours 6 O at 2.02–2.15 Å
Co ×4 at 0.5000 0.1112 0.0000; neighbours 6 O at 2.08–2.11 Å
P ×4 at 0.3141 0.0000 0.3805; neighbours 4 O at 1.53–1.56 Å
H ×8 at 0.8742 0.0827 0.3624; neighbours 1 O at 0.99 Å
H ×8 at 0.8117 0.1286 0.0470; neighbours 1 O at 0.99 Å
H ×8 at 0.6281 0.1984 0.4856; neighbours 1 O at 0.98 Å
H ×8 at 0.5381 0.2829 0.2827; neighbours 1 O at 0.97 Å
O ×4 at 0.1573 0.0000 0.3742; neighbours 1 P at 1.56 Å, 1 Co at 2.02 Å
O ×4 at 0.3948 0.0000 0.7093; neighbours 1 P at 1.53 Å, 2 Co at 2.08 Å
O ×8 at 0.3435 0.9019 0.2265; neighbours 1 P at 1.54 Å, 1 Co at 2.11 Å
O ×8 at 0.4004 0.6161 0.1952; neighbours 2 H at 0.99 Å, 1 Co at 2.15 Å
O ×8 at 0.6014 0.2266 0.2840; neighbours 2 H at 0.97 Å, 1 Co at 2.09 Å
Volume 294.6 Å³ per formula unit, formation energy -54.26 eV per formula unit

KZr6I14
Space group Cmc2_1 (No. 36), 84 atoms in the conventional cell
Cell: a = 15.815 Å, b = 14.142 Å, c = 12.844 Å
K ×4 at 0.5000 0.2483 0.5014; neighbours 12 I at 3.76–4.16 Å
Zr ×8 at 0.8861 0.3204 0.6158; neighbours 5 I at 2.84–3.03 Å
Zr ×8 at 0.8861 0.1808 0.3841; neighbours 5 I at 2.82–3.04 Å
Zr ×4 at 0.5000 0.1345 0.9144; neighbours 5 I at 2.89–3.70 Å
Zr ×4 at 0.5000 0.6345 0.5856; neighbours 5 I at 2.89–3.70 Å
I ×8 at 0.3762 0.9933 0.5043; neighbours 2 Zr at 2.84–2.90 Å, 1 K at 4.10 Å
I ×8 at 0.7576 0.2507 0.9998; neighbours 2 Zr at 2.88 Å, 1 K at 3.83 Å
I ×8 at 0.6232 0.1611 0.7506; neighbours 2 Zr at 2.82–2.89 Å, 1 K at 3.94 Å
I ×8 at 0.2500 0.4092 0.7500; neighbours 2 Zr at 3.03 Å
I ×4 at 0.5000 0.5898 0.2340; neighbours 3 Zr at 2.94–3.70 Å, 1 K at 3.76 Å
I ×4 at 0.5000 0.0897 0.2659; neighbours 3 Zr at 2.93–3.70 Å, 1 K at 3.77 Å
I ×8 at 0.3762 0.5080 0.4956; neighbours 2 Zr at 2.84–2.89 Å, 1 K at 4.16 Å
I ×8 at 0.3769 0.3401 0.2494; neighbours 2 Zr at 2.85–2.89 Å, 1 K at 3.99 Å
Volume 718.1 Å³ per formula unit, formation energy -21.95 eV per formula unit

VH6CNO3
Space group Pna2_1 (No. 33), 192 atoms in the conventional cell
Cell: a = 11.820 Å, b = 18.366 Å, c = 8.448 Å
V ×4 at 0.2812 0.0541 1.0000; neighbours 4 O at 1.64–1.81 Å
V ×4 at 0.2415 0.2293 0.9037; neighbours 4 O at 1.62–1.82 Å
V ×4 at 0.2766 0.2254 0.5006; neighbours 4 O at 1.63–1.82 Å
V ×4 at 0.2537 0.0487 0.4128; neighbours 4 O at 1.64–1.82 Å
H ×4 at 0.1498 0.9566 0.7946; neighbours 1 N at 1.03 Å
H ×4 at 0.2097 0.9240 0.6327; neighbours 1 N at 1.03 Å
H ×4 at 0.1678 0.8658 0.7754; neighbours 1 N at 1.03 Å
H ×4 at 0.0409 0.4637 0.5856; neighbours 1 N at 1.03 Å
H ×4 at 0.9583 0.4625 0.7491; neighbours 1 N at 1.03 Å
H ×4 at 0.9311 0.4079 0.5968; neighbours 1 N at 1.03 Å
H ×4 at 0.9223 0.3089 0.1033; neighbours 1 N at 1.03 Å
H ×4 at 0.9669 0.2601 0.2568; neighbours 1 N at 1.03 Å
H ×4 at 0.0415 0.2622 0.0863; neighbours 1 N at 1.03 Å
H ×4 at 0.0470 0.8184 0.0724; neighbours 1 N at 1.03 Å
H ×4 at 0.9645 0.8228 0.2349; neighbours 1 N at 1.03 Å
H ×4 at 0.9459 0.8802 0.0813; neighbours 1 N at 1.03 Å
H ×4 at 0.0147 0.9560 0.5816; neighbours 1 C at 1.08 Å
H ×4 at 0.0382 0.8613 0.5578; neighbours 1 C at 1.08 Å
H ×4 at 0.9738 0.8950 0.7349; neighbours 1 C at 1.09 Å
H ×4 at 0.1317 0.3985 0.8056; neighbours 1 C at 1.09 Å
H ×4 at 0.1049 0.3415 0.6380; neighbours 1 C at 1.09 Å
H ×4 at 0.0135 0.3383 0.8043; neighbours 1 C at 1.09 Å
H ×4 at 0.9989 0.3883 0.2983; neighbours 1 C at 1.09 Å
H ×4 at 0.0815 0.3901 0.1219; neighbours 1 C at 1.09 Å
H ×4 at 0.1283 0.3390 0.2891; neighbours 1 C at 1.08 Å
H ×4 at 0.1468 0.8765 0.2891; neighbours 1 C at 1.09 Å
H ×4 at 0.1235 0.9373 0.1277; neighbours 1 C at 1.09 Å
H ×4 at 0.0353 0.9418 0.2974; neighbours 1 C at 1.09 Å
C ×4 at 0.0355 0.9058 0.6423; neighbours 3 H at 1.08 Å, 1 N at 1.48 Å
C ×4 at 0.0669 0.3734 0.7325; neighbours 3 H at 1.09 Å, 1 N at 1.48 Å
C ×4 at 0.0553 0.3574 0.2224; neighbours 3 H at 1.08 Å, 1 N at 1.48 Å
C ×4 at 0.0836 0.9058 0.2210; neighbours 3 H at 1.09 Å, 1 N at 1.48 Å
N ×4 at 0.1486 0.9133 0.7162; neighbours 3 H at 1.03 Å, 1 C at 1.48 Å
N ×4 at 0.9954 0.4311 0.6621; neighbours 3 H at 1.03 Å, 1 C at 1.48 Å
N ×4 at 0.9934 0.2924 0.1645; neighbours 3 H at 1.03 Å, 1 C at 1.48 Å
N ×4 at 0.0050 0.8527 0.1484; neighbours 3 H at 1.03 Å, 1 C at 1.48 Å
O ×4 at 0.1606 0.0344 0.9145; neighbours 1 V at 1.64 Å
O ×4 at 0.2753 0.2971 0.0177; neighbours 1 V at 1.62 Å
O ×4 at 0.3160 0.1495 0.9776; neighbours 2 V at 1.81 Å
O ×4 at 0.2775 0.0322 0.2053; neighbours 2 V at 1.78–1.80 Å
O ×4 at 0.3832 0.0043 0.9193; neighbours 1 V at 1.66 Å
O ×4 at 0.1021 0.2183 0.9085; neighbours 1 V at 1.66 Å
O ×4 at 0.2918 0.2474 0.7062; neighbours 2 V at 1.79 Å
O ×4 at 0.3588 0.2833 0.4005; neighbours 1 V at 1.67 Å
O ×4 at 0.1453 0.2340 0.4463; neighbours 1 V at 1.63 Å
O ×4 at 0.3253 0.1326 0.4703; neighbours 2 V at 1.82 Å
O ×4 at 0.3114 0.9819 0.5133; neighbours 1 V at 1.64 Å
O ×4 at 0.1189 0.0531 0.4573; neighbours 1 V at 1.64 Å
Volume 114.6 Å³ per formula unit, formation energy -11.74 eV per formula unit